## Relaxed crystal structures (computed, ±1.2 kcal/mol per atom)

### YH18B3N2
Space group Pbca (No. 61), 192 atoms in the conventional cell
Cell: a = 7.482 Å, b = 11.506 Å, c = 19.343 Å
Y ×8 at 0.5354 0.4104 0.3553; neighbours 10 H at 2.31–2.39 Å, 2 N at 2.47 Å, 4 B at 2.51–2.78 Å
B ×8 at 0.2036 0.5977 0.7468; neighbours 4 H at 1.22 Å, 2 Y at 2.76–2.78 Å
B ×8 at 0.2332 0.6135 0.5520; neighbours 4 H at 1.20–1.23 Å, 1 Y at 2.51 Å
B ×8 at 0.4780 0.6264 0.3581; neighbours 4 H at 1.20–1.23 Å, 1 Y at 2.52 Å
H ×8 at 0.8505 0.3245 0.6520; neighbours 1 N at 1.02 Å
H ×8 at 0.0635 0.3530 0.6448; neighbours 1 N at 1.02 Å
H ×8 at 0.9806 0.3149 0.7189; neighbours 1 N at 1.02 Å
H ×8 at 0.1572 0.7957 0.4751; neighbours 1 N at 1.02 Å
H ×8 at 0.2242 0.9298 0.4722; neighbours 1 N at 1.02 Å
H ×8 at 0.3129 0.8330 0.4212; neighbours 1 N at 1.02 Å
H ×8 at 0.0422 0.5992 0.7391; neighbours 1 B at 1.22 Å, 1 Y at 2.32 Å
H ×8 at 0.2603 0.5080 0.7215; neighbours 1 B at 1.22 Å, 1 Y at 2.33 Å
H ×8 at 0.2479 0.5990 0.8076; neighbours 1 B at 1.22 Å, 1 Y at 2.31 Å
H ×8 at 0.2631 0.6846 0.7188; neighbours 1 B at 1.22 Å, 1 Y at 2.35 Å
H ×8 at 0.3624 0.5555 0.5330; neighbours 1 B at 1.23 Å, 1 Y at 2.33 Å
H ×8 at 0.1734 0.5659 0.6040; neighbours 1 B at 1.23 Å, 1 Y at 2.33 Å
H ×8 at 0.1218 0.6223 0.5075; neighbours 1 B at 1.20 Å
H ×8 at 0.2940 0.7079 0.5704; neighbours 1 B at 1.23 Å, 1 Y at 2.36 Å
H ×8 at 0.6290 0.6048 0.3791; neighbours 1 B at 1.23 Å, 1 Y at 2.39 Å
H ×8 at 0.4482 0.7286 0.3564; neighbours 1 B at 1.20 Å
H ×8 at 0.3730 0.5728 0.3954; neighbours 1 B at 1.23 Å, 1 Y at 2.36 Å
H ×8 at 0.4641 0.5831 0.3004; neighbours 1 B at 1.23 Å, 1 Y at 2.32 Å
N ×8 at 0.9742 0.2982 0.6673; neighbours 3 H at 1.02 Å, 1 Y at 2.48 Å
N ×8 at 0.1949 0.8599 0.4420; neighbours 3 H at 1.02 Å, 1 Y at 2.47 Å
Volume 208.2 Å³ per formula unit, formation energy -194 kcal/mol

### NaIn3
Space group Pm-3m (No. 221), 4 atoms in the conventional cell
Cell: a = 4.613 Å
Na ×1 at 0.5000 0.5000 0.5000; neighbours 12 In at 3.26 Å
In ×3 at 0.0000 0.5000 0.0000; neighbours 4 Na at 3.26 Å, 8 In at 3.26 Å
Volume 98.2 Å³ per formula unit, formation energy -9 kcal/mol

### Co2Si
Space group Pnma (No. 62), 12 atoms in the conventional cell
Cell: a = 4.876 Å, b = 3.704 Å, c = 7.028 Å
Co ×4 at 0.8270 0.2500 0.0644; neighbours 5 Si at 2.29–2.60 Å, 8 Co at 2.53–2.66 Å
Co ×4 at 0.5373 0.7500 0.2175; neighbours 5 Si at 2.33–2.56 Å, 8 Co at 2.48–2.66 Å
Si ×4 at 0.2032 0.7500 0.6062; neighbours 10 Co at 2.29–2.60 Å
Volume 31.7 Å³ per formula unit, formation energy -28 kcal/mol

### YbIrSn
Space group P-62m (No. 189), 9 atoms in the conventional cell
Cell: a = 7.369 Å, c = 3.850 Å
Yb ×3 at 0.0000 0.4047 0.0000; neighbours 5 Ir at 2.95–2.98 Å, 6 Sn at 3.12–3.25 Å, 6 Yb at 3.85–3.88 Å
Sn ×3 at 0.0000 0.7380 0.5000; neighbours 4 Ir at 2.73–2.76 Å, 6 Yb at 3.12–3.25 Å, 2 Sn at 3.34 Å
Ir ×2 at 0.3333 0.6667 0.5000; neighbours 3 Sn at 2.76 Å, 6 Yb at 2.95 Å
Ir ×1 at 0.0000 0.0000 0.0000; neighbours 6 Sn at 2.73 Å, 3 Yb at 2.98 Å
Volume 60.3 Å³ per formula unit, formation energy -48 kcal/mol